Crystal structure (computed, from a machine-learned potential, ±3 kJ/mol per atom)

### BaCuYS3
Space group Cmcm (No. 63), 24 atoms in the conventional cell
Cell: a = 3.994 Å, b = 13.380 Å, c = 10.141 Å
Ba ×4 at 0.5000 0.2448 0.2500; neighbours 8 S at 3.10–3.49 Å
Y ×4 at 0.0000 0.0000 0.5000; neighbours 6 S at 2.69–2.75 Å
Cu ×4 at 0.0000 0.4675 0.2500; neighbours 4 S at 2.34–2.40 Å
S ×8 at 0.0000 0.3669 0.4389; neighbours 1 Cu at 2.34 Å, 2 Y at 2.75 Å, 3 Ba at 3.21–3.49 Å
S ×4 at 0.0000 0.0671 0.2500; neighbours 2 Cu at 2.40 Å, 2 Y at 2.69 Å, 2 Ba at 3.10 Å
Volume 135.5 Å³ per formula unit, formation energy -1180 kJ/mol